Crystal structures (computed, machine-learned potential, ±0.05 eV/atom)

### ZnAu2F8
Space group P2_1/c (No. 14), 22 atoms in the conventional cell
Cell: a = 5.490 Å, b = 5.426 Å, c = 10.777 Å, β = 109.87 °
Zn ×2; neighbours 6 F at 1.99–2.05 Å
Au ×4; neighbours 4 F at 1.89–1.94 Å
F ×4; neighbours 1 Au at 1.92 Å, 1 Zn at 2.05 Å
F ×4; neighbours 1 Au at 1.92 Å, 1 Zn at 2.05 Å
F ×4; neighbours 1 Au at 1.94 Å, 1 Zn at 1.99 Å
F ×4; neighbours 1 Au at 1.89 Å
Volume 151.0 Å³ per formula unit, formation energy -1.467 eV/atom

### MgV2O2F6
Space group P1 (No. 1), 11 atoms in the conventional cell
Cell: a = 5.195 Å, b = 5.333 Å, c = 5.942 Å, α = 64.83 °, β = 88.43 °, γ = 88.06 °
Mg ×1; neighbours 5 F at 1.88–2.12 Å
V ×1; neighbours 2 O at 1.62–2.00 Å, 4 F at 1.89–2.15 Å
V ×1; neighbours 2 O at 1.63–1.99 Å, 4 F at 1.90–2.01 Å
O ×1; neighbours 2 V at 1.62–1.99 Å
O ×1; neighbours 2 V at 1.63–2.00 Å
F ×1; neighbours 1 V at 1.89 Å, 1 Mg at 1.90 Å
F ×1; neighbours 2 V at 1.91–2.01 Å
F ×1; neighbours 1 V at 1.90 Å, 1 Mg at 1.94 Å
F ×1; neighbours 1 Mg at 1.88 Å, 1 V at 1.92 Å
F ×1; neighbours 1 V at 1.90 Å, 1 Mg at 1.92 Å
F ×1; neighbours 2 V at 1.96–2.15 Å, 1 Mg at 2.12 Å
Volume 148.9 Å³ per formula unit, formation energy -3.062 eV/atom

### LiFeO3
Space group C2/m (No. 12), 120 atoms in the conventional cell
Cell: a = 14.626 Å, b = 8.348 Å, c = 9.511 Å, β = 95.36 °
Li ×4; neighbours 6 O at 1.98–2.25 Å
Li ×4; neighbours 4 O at 1.91–1.98 Å
Li ×4; neighbours 6 O at 1.91–2.37 Å
Li ×4; neighbours 4 O at 1.93–1.99 Å
Li ×4; neighbours 4 O at 1.94–1.96 Å
Li ×4; neighbours 4 O at 1.92–1.98 Å
Fe ×8; neighbours 6 O at 1.81–1.89 Å
Fe ×8; neighbours 6 O at 1.82–1.86 Å
Fe ×8; neighbours 6 O at 1.83–1.86 Å
O ×8; neighbours 2 Fe at 1.83 Å, 1 Li at 1.91 Å
O ×4; neighbours 2 Fe at 1.86 Å, 2 Li at 1.95–1.98 Å
O ×8; neighbours 2 Fe at 1.82 Å, 1 Li at 1.93 Å
O ×8; neighbours 2 Fe at 1.83 Å, 2 Li at 2.25–2.37 Å
O ×4; neighbours 2 Fe at 1.89 Å, 3 Li at 2.05–2.08 Å
O ×8; neighbours 2 Fe at 1.82 Å, 1 Li at 1.97 Å
O ×8; neighbours 2 Fe at 1.81–1.85 Å, 1 Li at 1.92 Å
O ×4; neighbours 2 Fe at 1.86 Å, 2 Li at 1.96–1.99 Å
O ×4; neighbours 2 Fe at 1.86 Å, 2 Li at 1.91–1.94 Å
O ×8; neighbours 2 Fe at 1.85 Å, 2 Li at 1.96–1.98 Å
O ×4; neighbours 2 Fe at 1.83 Å, 1 Li at 1.94 Å
O ×4; neighbours 2 Fe at 1.86 Å, 2 Li at 1.96–1.98 Å
Volume 48.2 Å³ per formula unit, formation energy -1.449 eV/atom

### K6WN4
Space group P4_2/nmc (No. 137), 22 atoms in the conventional cell
Cell: a = 8.077 Å, c = 6.640 Å
K ×4; neighbours 4 N at 2.73–3.19 Å
K ×8; neighbours 4 N at 2.75–2.81 Å
W ×2; neighbours 4 N at 1.91 Å
N ×8; neighbours 1 W at 1.91 Å, 6 K at 2.73–3.19 Å
Volume 216.6 Å³ per formula unit, formation energy -0.119 eV/atom


Crystal structure (±3 kJ/mol per atom)

### Rb4B2S4O17
Space group Pnna (No. 52), 108 atoms in the conventional cell
Cell: a = 7.955 Å, b = 10.553 Å, c = 20.243 Å
Rb ×4 at 0.2500 0.5000 0.9617; neighbours 9 O at 2.84–3.73 Å
Rb ×8 at 0.0080 0.1231 0.9067; neighbours 9 O at 2.88–3.40 Å
Rb ×4 at 0.1592 0.7500 0.7500; neighbours 10 O at 2.81–3.42 Å
B ×8 at 0.6984 0.3965 0.8537; neighbours 4 O at 1.41–1.53 Å
S ×8 at 0.9544 0.7793 0.9304; neighbours 4 O at 1.45–1.58 Å
S ×8 at 0.9944 0.4346 0.7977; neighbours 4 O at 1.43–1.54 Å
O ×4 at 0.2500 0.5000 0.1072; neighbours 2 B at 1.41 Å, 1 Rb at 2.94 Å
O ×8 at 0.6882 0.2743 0.8841; neighbours 1 B at 1.43 Å, 1 S at 1.58 Å, 1 Rb at 3.04 Å
O ×8 at 0.9660 0.5721 0.8199; neighbours 1 B at 1.51 Å, 1 S at 1.54 Å, 2 Rb at 2.81–3.73 Å
O ×8 at 0.8203 0.3764 0.7959; neighbours 1 S at 1.52 Å, 1 B at 1.53 Å
O ×8 at 0.1252 0.1099 0.0413; neighbours 1 S at 1.45 Å, 3 Rb at 2.88–3.22 Å
O ×8 at 0.0097 0.3183 0.0209; neighbours 1 S at 1.45 Å, 3 Rb at 2.84–3.10 Å
O ×8 at 0.0967 0.8094 0.8886; neighbours 1 S at 1.45 Å, 3 Rb at 2.92–3.40 Å
O ×8 at 0.0981 0.3713 0.8455; neighbours 1 S at 1.44 Å, 3 Rb at 2.97–3.02 Å
O ×8 at 0.0603 0.0633 0.7681; neighbours 1 S at 1.43 Å, 3 Rb at 2.90–3.42 Å
Volume 424.9 Å³ per formula unit, formation energy -5363 kJ/mol